Relaxed crystal structures (computed, from a machine-learned potential, ±0.03 eV/atom)

### MgLa4FeO8
Space group P-1 (No. 2), 14 atoms in the conventional cell
Cell: a = 4.051 Å, b = 5.759 Å, c = 10.140 Å, α = 104.83 °, β = 90.02 °, γ = 90.14 °
La ×2 at 0.4997 0.7881 0.6380
La ×2 at 0.0008 0.3482 0.7570
Mg ×1 at 0.5000 0.0000 0.0000
Fe ×1 at 0.5000 0.5000 0.0000
O ×2 at 0.5039 0.3252 0.1348
O ×2 at 0.5004 0.2009 0.8665
O ×2 at 0.0001 0.9529 0.6610
O ×2 at 0.5021 0.3553 0.6041
Volume 228.7 Å³ per formula unit, formation energy −3.053 eV/atom

---

### MgLa2Fe2O6
Space group P1 (No. 1), 11 atoms in the conventional cell
Cell: a = 5.288 Å, b = 5.832 Å, c = 5.934 Å, α = 60.70 °, β = 79.40 °, γ = 63.85 °
La ×1 at 0.1094 0.2937 0.3343
La ×1 at 0.8279 0.7279 0.6949
Mg ×1 at 0.6805 0.0851 0.0636
Fe ×1 at 0.4738 0.5212 0.4905
Fe ×1 at 0.2585 0.9466 0.9433
O ×1 at 0.6773 0.7218 0.1104
O ×1 at 0.8188 0.2912 0.7211
O ×1 at 0.6148 0.1926 0.3476
O ×1 at 0.1068 0.7351 0.3022
O ×1 at 0.3141 0.8192 0.6788
O ×1 at 0.2609 0.2849 0.9324
Volume 143.1 Å³ per formula unit, formation energy −2.631 eV/atom

---

### MgLaFeO3
Space group Cm (No. 8), 12 atoms in the conventional cell
Cell: a = 11.420 Å, b = 4.087 Å, c = 3.254 Å, β = 106.54 °
La ×2 at 0.1622 0.0000 0.1488
Mg ×2 at 0.8601 0.0000 0.8604
Fe ×2 at 0.9870 0.5000 0.5298
O ×2 at 0.9722 0.0000 0.4653
O ×2 at 0.8441 0.5000 0.8209
O ×2 at 0.6744 0.0000 0.6748
Volume 72.8 Å³ per formula unit, formation energy −2.466 eV/atom

---

### MgLaFeSbO6
Space group Pc (No. 7), 20 atoms in the conventional cell
Cell: a = 5.380 Å, b = 5.544 Å, c = 9.618 Å, β = 123.80 °
La ×2 at 0.7396 0.2127 0.7497
Mg ×2 at 0.2109 0.6968 0.7097
Fe ×2 at 0.9954 0.7466 0.9958
Sb ×2 at 0.5027 0.7554 0.5020
O ×2 at 0.8664 0.2012 0.2350
O ×2 at 0.2492 0.0503 0.0549
O ×2 at 0.5935 0.0574 0.4265
O ×2 at 0.1883 0.6726 0.2705
O ×2 at 0.7855 0.5659 0.4762
O ×2 at 0.3686 0.5074 0.0796
Volume 119.2 Å³ per formula unit, formation energy −2.448 eV/atom